Relaxed crystal structures (computed, machine-learned potential, ±0.05 eV per atom)

V3H6O10
Space group Pc (No. 7), 38 atoms in the conventional cell
Cell: a = 5.456 Å, b = 8.825 Å, c = 8.917 Å, β = 92.15 °
V ×2 at 0.2468 0.2528 0.5006; neighbours 5 O at 1.59–1.97 Å
V ×2 at 0.2554 0.6060 0.3641; neighbours 4 O at 1.65–1.80 Å
V ×2 at 0.2740 0.8866 0.6316; neighbours 4 O at 1.66–1.78 Å
H ×2 at 0.6992 0.5337 0.5377; neighbours 1 O at 0.99 Å
H ×2 at 0.9281 0.5376 0.1419; neighbours 1 O at 1.01 Å
H ×2 at 0.6645 0.9135 0.5333; neighbours 1 O at 1.01 Å
H ×2 at 0.9055 0.8736 0.3569; neighbours 1 O at 0.96 Å
H ×2 at 0.7266 0.9963 0.2938; neighbours 1 O at 0.97 Å
H ×2 at 0.6746 0.4974 0.7197; neighbours 1 O at 1.00 Å
O ×2 at 0.5369 0.2641 0.5118; neighbours 1 V at 1.59 Å
O ×2 at 0.1187 0.4429 0.4137; neighbours 2 V at 1.69–1.97 Å
O ×2 at 0.1570 0.0566 0.5860; neighbours 2 V at 1.67–1.96 Å
O ×2 at 0.1837 0.1616 0.3009; neighbours 2 V at 1.66–1.97 Å
O ×2 at 0.1389 0.3475 0.6876; neighbours 2 V at 1.72–1.97 Å
O ×2 at 0.5544 0.5747 0.3670; neighbours 1 V at 1.65 Å
O ×2 at 0.5943 0.8907 0.6345; neighbours 1 H at 1.01 Å, 1 V at 1.75 Å
O ×2 at 0.1758 0.7532 0.4927; neighbours 2 V at 1.78–1.80 Å
O ×2 at 0.7431 0.9144 0.3661; neighbours 2 H at 0.96 Å
O ×2 at 0.7828 0.5341 0.6387; neighbours 3 H at 0.99–1.01 Å
Volume 214.5 Å³ per formula unit, formation energy -32.65 eV per formula unit

ZnW3P3O13
Space group P2_1 (No. 4), 40 atoms in the conventional cell
Cell: a = 6.892 Å, b = 6.616 Å, c = 10.216 Å, β = 101.47 °
Zn ×2 at 0.5995 0.3409 0.7077; neighbours 4 O at 1.91–2.08 Å
P ×2 at 0.2531 0.7625 0.0114; neighbours 4 O at 1.51–1.57 Å
P ×2 at 0.7862 0.7616 0.2293; neighbours 4 O at 1.52–1.55 Å
P ×2 at 0.3438 0.2291 0.4139; neighbours 4 O at 1.49–1.57 Å
W ×2 at 0.2717 0.7810 0.7372; neighbours 6 O at 1.92–2.29 Å, 1 W at 2.63 Å
W ×2 at 0.7480 0.7679 0.9136; neighbours 6 O at 2.07–2.29 Å
W ×2 at 0.0466 0.9416 0.5251; neighbours 6 O at 1.96–2.21 Å, 1 W at 2.63 Å
O ×2 at 0.4375 0.2516 0.2869; neighbours 1 P at 1.57 Å, 2 W at 2.08–2.19 Å
O ×2 at 0.7500 0.0806 0.8998; neighbours 1 P at 1.51 Å, 1 W at 2.07 Å
O ×2 at 0.8895 0.7864 0.1121; neighbours 1 P at 1.52 Å, 1 W at 2.07 Å
O ×2 at 0.2353 0.0214 0.3897; neighbours 1 P at 1.56 Å, 1 Zn at 2.04 Å, 1 W at 2.14 Å
O ×2 at 0.5648 0.2636 0.0581; neighbours 1 P at 1.56 Å, 2 W at 2.17–2.23 Å
O ×2 at 0.8809 0.1626 0.4215; neighbours 3 W at 1.92–2.02 Å
O ×2 at 0.0722 0.7751 0.8914; neighbours 1 P at 1.57 Å, 2 W at 2.29 Å
O ×2 at 0.6475 0.5805 0.2109; neighbours 1 P at 1.52 Å, 1 W at 2.10 Å
O ×2 at 0.4969 0.2171 0.5392; neighbours 1 P at 1.49 Å, 1 Zn at 1.91 Å
O ×2 at 0.8012 0.9015 0.6013; neighbours 1 P at 1.50 Å, 1 W at 2.02 Å
O ×2 at 0.7350 0.4459 0.8943; neighbours 1 P at 1.54 Å, 1 Zn at 2.07 Å, 1 W at 2.14 Å
O ×2 at 0.6589 0.9496 0.2417; neighbours 1 P at 1.54 Å, 1 Zn at 2.08 Å, 1 W at 2.25 Å
O ×2 at 0.0643 0.2293 0.6370; neighbours 1 P at 1.55 Å, 2 W at 2.19–2.21 Å
Volume 228.3 Å³ per formula unit, formation energy -38.48 eV per formula unit

BaMg6MnO8
Space group Cm (No. 8), 32 atoms in the conventional cell
Cell: a = 5.890 Å, b = 5.890 Å, c = 10.974 Å, β = 90.30 °
Ba ×2 at 0.9966 0.5000 0.9589; neighbours 5 O at 2.48–2.95 Å
Mg ×2 at 0.5015 0.5000 0.4767; neighbours 6 O at 2.06–2.31 Å
Mg ×2 at 0.0014 0.5000 0.4757; neighbours 6 O at 1.97–2.36 Å
Mg ×4 at 0.7533 0.7493 0.6692; neighbours 5 O at 2.00–2.10 Å
Mg ×4 at 0.2495 0.2497 0.2764; neighbours 6 O at 2.09–2.31 Å
Mn ×2 at 0.4978 0.5000 0.0966; neighbours 5 O at 2.09–2.11 Å
O ×2 at 0.5036 0.5000 0.6868; neighbours 5 Mg at 2.09–2.31 Å
O ×2 at 0.4996 0.5000 0.2886; neighbours 5 Mg at 2.06–2.09 Å, 1 Mn at 2.11 Å
O ×2 at 0.0035 0.5000 0.6904; neighbours 5 Mg at 2.09–2.36 Å, 1 Ba at 2.95 Å
O ×2 at 0.9997 0.5000 0.2964; neighbours 5 Mg at 1.97–2.10 Å
O ×4 at 0.2476 0.2499 0.0825; neighbours 2 Mn at 2.09 Å, 1 Mg at 2.13 Å, 2 Ba at 2.48 Å
O ×4 at 0.7516 0.7494 0.4870; neighbours 6 Mg at 2.00–2.31 Å
Volume 190.4 Å³ per formula unit, formation energy -45.01 eV per formula unit

K3Mo4O16F
Space group P-1 (No. 2), 48 atoms in the conventional cell
Cell: a = 7.706 Å, b = 10.129 Å, c = 10.314 Å, α = 105.94 °, β = 104.84 °, γ = 95.82 °
K ×2 at 0.5881 0.3311 0.9593; neighbours 9 O at 2.71–2.95 Å
K ×2 at 0.3438 0.9219 0.6363; neighbours 1 F at 2.59 Å, 8 O at 2.68–3.19 Å
K ×2 at 0.7938 0.5812 0.3849; neighbours 7 O at 2.67–3.15 Å, 1 F at 3.14 Å
Mo ×2 at 0.6864 0.6424 0.7749; neighbours 5 O at 1.71–2.29 Å, 1 F at 1.98 Å
Mo ×2 at 0.7689 0.9811 0.9768; neighbours 6 O at 1.71–2.36 Å
Mo ×2 at 0.9089 0.9598 0.6989; neighbours 6 O at 1.72–2.36 Å
Mo ×2 at 0.9307 0.7225 0.1036; neighbours 6 O at 1.70–2.31 Å
O ×2 at 0.7974 0.8445 0.7851; neighbours 3 Mo at 1.91–2.16 Å
O ×2 at 0.1740 0.9175 0.8449; neighbours 2 Mo at 1.76–2.36 Å, 1 K at 2.80 Å
O ×2 at 0.2851 0.9918 0.3859; neighbours 1 Mo at 1.72 Å, 2 K at 2.80–2.99 Å
O ×2 at 0.9093 0.6445 0.9054; neighbours 2 Mo at 1.89–1.93 Å
O ×2 at 0.8372 0.3295 0.2066; neighbours 2 K at 2.78–2.81 Å
O ×2 at 0.5419 0.7819 0.3465; neighbours 1 O at 1.20 Å, 3 K at 2.90–2.98 Å
O ×2 at 0.7247 0.5590 0.6197; neighbours 1 Mo at 1.71 Å, 1 K at 2.67 Å
O ×2 at 0.5822 0.0372 0.8943; neighbours 1 Mo at 1.71 Å, 2 K at 2.68–2.86 Å
O ×2 at 0.9191 0.8742 0.2629; neighbours 2 Mo at 1.91–1.95 Å, 1 K at 3.19 Å
O ×2 at 0.6911 0.8032 0.9822; neighbours 3 Mo at 1.86–2.31 Å, 1 K at 2.71 Å
O ×2 at 0.9631 0.8403 0.5673; neighbours 1 Mo at 1.72 Å, 2 K at 2.73–2.81 Å
O ×2 at 0.5324 0.2622 0.5803; neighbours 1 O at 1.20 Å, 2 K at 2.92–3.15 Å
O ×2 at 0.2252 0.4009 0.8777; neighbours 1 Mo at 1.73 Å, 3 K at 2.73–2.92 Å
O ×2 at 0.5480 0.5197 0.8097; neighbours 1 Mo at 1.73 Å, 3 K at 2.76–2.95 Å
O ×2 at 0.9542 0.0837 0.9234; neighbours 4 Mo at 1.96–2.36 Å
O ×2 at 0.8597 0.3135 0.8298; neighbours 1 Mo at 1.70 Å, 1 K at 2.75 Å
F ×2 at 0.4621 0.7093 0.6964; neighbours 1 Mo at 1.98 Å, 2 K at 2.59–3.14 Å
Volume 367.7 Å³ per formula unit, formation energy -43.17 eV per formula unit

Na14La4Sc4Si7S5O48
Space group P1 (No. 1), 246 atoms in the conventional cell
Cell: a = 9.240 Å, b = 15.580 Å, c = 22.406 Å, α = 90.39 °, β = 90.29 °, γ = 90.19 °
Na: neighbours 5 to 9 O at 2.17–3.05 Å
La: neighbours 7 to 8 O at 2.24–3.05 Å
Sc: neighbours 6 O at 1.94–2.33 Å
Si: neighbours 4 O at 1.61–1.69 Å
S: neighbours 4 O at 1.45–1.50 Å
O: neighbours 0 to 1 Si at 1.61–1.69 Å, 0 to 1 Sc at 1.94–2.33 Å, 0 to 4 Na at 2.17–3.05 Å, 0 to 2 La at 2.24–3.05 Å, 0 to 1 S at 1.45–1.50 Å
Volume 1075.2 Å³ per formula unit, formation energy -226.74 eV per formula unit

Mg2Bi
Space group Pmmn (No. 59), 12 atoms in the conventional cell, origin choice 2
Cell: a = 4.438 Å, b = 14.957 Å, c = 4.438 Å
Mg ×2 at 0.7500 0.7500 0.7520; neighbours 4 Bi at 3.10 Å, 8 Mg at 3.14–3.24 Å
Mg ×4 at 0.2500 0.9079 0.7522; neighbours 5 Bi at 2.96–3.15 Å, 4 Mg at 3.24 Å
Mg ×2 at 0.2500 0.7500 0.2522; neighbours 4 Bi at 3.10 Å, 8 Mg at 3.14–3.24 Å
Bi ×4 at 0.2500 0.1055 0.7483; neighbours 9 Mg at 2.96–3.15 Å
Volume 73.7 Å³ per formula unit, formation energy -0.73 eV per formula unit

KNi4SmO12
Space group Pm (No. 6), 18 atoms in the conventional cell
Cell: a = 5.194 Å, b = 7.224 Å, c = 5.229 Å, β = 93.18 °
K ×1 at 0.9983 0.5000 0.0088; neighbours 12 O at 2.55–3.01 Å
Sm ×1 at 0.5089 0.0000 0.4957; neighbours 12 O at 2.33–2.91 Å
Ni ×2 at 0.5046 0.2614 0.9872; neighbours 6 O at 1.82–1.99 Å
Ni ×2 at 0.9897 0.7429 0.5032; neighbours 6 O at 1.83–1.94 Å
O ×2 at 0.2516 0.2340 0.2578; neighbours 2 Ni at 1.93–1.99 Å, 1 Sm at 2.45 Å, 1 K at 2.63 Å
O ×2 at 0.7749 0.2034 0.7739; neighbours 2 Ni at 1.89 Å, 1 Sm at 2.44 Å, 1 K at 2.70 Å
O ×2 at 0.2549 0.1869 0.7422; neighbours 2 Ni at 1.85–1.88 Å, 1 Sm at 2.33 Å, 1 K at 3.01 Å
O ×2 at 0.6891 0.3053 0.3019; neighbours 2 Ni at 1.87–1.88 Å, 1 Sm at 2.62 Å, 1 K at 2.68 Å
O ×1 at 0.4840 0.5000 0.8745; neighbours 2 Ni at 1.82 Å, 2 K at 2.66–2.72 Å
O ×1 at 0.5367 0.0000 0.0524; neighbours 2 Ni at 1.92 Å, 2 Sm at 2.33–2.91 Å
O ×1 at 0.0895 0.5000 0.5339; neighbours 2 Ni at 1.83 Å, 2 K at 2.55–2.76 Å
O ×1 at 0.9509 0.0000 0.4044; neighbours 2 Ni at 1.94 Å, 2 Sm at 2.37–2.91 Å
Volume 195.9 Å³ per formula unit, formation energy -13.57 eV per formula unit

HoTmAl2
Space group Fm-3m (No. 225), 16 atoms in the conventional cell
Cell: a = 7.055 Å
Ho ×4 at 0.0000 0.0000 0.5000; neighbours 8 Al at 3.05 Å, 6 Tm at 3.53 Å
Tm ×4 at 0.5000 0.5000 0.0000; neighbours 8 Al at 3.05 Å, 6 Ho at 3.53 Å
Al ×8 at 0.7500 0.2500 0.7500; neighbours 4 Ho at 3.05 Å, 4 Tm at 3.05 Å
Volume 87.8 Å³ per formula unit, formation energy -1.89 eV per formula unit
Same arrangement of atoms: MgHoAu2, BaHg2Pb, SmErTl2, Mg2SmSc